## Crystal structures (calculated, from a machine-learned potential, ±3 kJ/mol per atom)

### RbSr2MgNb3O10
Space group Pmm2 (No. 25), 17 atoms in the conventional cell
Cell: a = 3.962 Å, b = 3.977 Å, c = 16.776 Å
Rb ×1 at 0.5000 0.0000 0.6021; neighbours 8 O at 2.88–3.41 Å
Sr ×1 at 0.5000 0.0000 0.8699; neighbours 12 O at 2.63–2.95 Å
Sr ×1 at 0.5000 0.0000 0.1199; neighbours 12 O at 2.62–2.87 Å
Mg ×1 at 0.0000 0.0000 0.3736; neighbours 3 O at 2.01–2.18 Å
Nb ×1 at 0.0000 0.5000 0.9968; neighbours 6 O at 1.94–2.00 Å
Nb ×1 at 0.0000 0.5000 0.7479; neighbours 6 O at 1.80–2.24 Å
Nb ×1 at 0.0000 0.5000 0.2399; neighbours 6 O at 1.94–2.08 Å
O ×1 at 0.0000 0.5000 0.3557; neighbours 1 Nb at 1.94 Å, 2 Mg at 2.01 Å
O ×1 at 0.0000 0.5000 0.6409; neighbours 1 Nb at 1.80 Å, 4 Rb at 2.88 Å
O ×1 at 0.0000 0.0000 0.2435; neighbours 2 Nb at 1.99 Å, 1 Mg at 2.18 Å, 2 Sr at 2.87 Å
O ×1 at 0.5000 0.5000 0.2214; neighbours 2 Nb at 2.01 Å, 2 Sr at 2.62 Å
O ×1 at 0.0000 0.0000 0.7663; neighbours 2 Nb at 2.01 Å, 2 Sr at 2.63 Å, 2 Rb at 3.39 Å
O ×1 at 0.5000 0.5000 0.7670; neighbours 2 Nb at 2.01 Å, 2 Sr at 2.63 Å, 2 Rb at 3.41 Å
O ×1 at 0.5000 0.5000 0.0001; neighbours 2 Nb at 1.98 Å, 4 Sr at 2.83–2.95 Å
O ×1 at 0.0000 0.0000 0.9993; neighbours 2 Nb at 1.99 Å, 4 Sr at 2.83–2.94 Å
O ×1 at 0.0000 0.5000 0.8813; neighbours 2 Nb at 1.94–2.24 Å, 4 Sr at 2.81 Å
O ×1 at 0.0000 0.5000 0.1161; neighbours 2 Nb at 2.00–2.08 Å, 4 Sr at 2.81 Å
Volume 264.4 Å³ per formula unit, formation energy -4689 kJ/mol

---

### Mg2Nb10Si9S9O72
Space group P1 (No. 1), 102 atoms in the conventional cell
Cell: a = 8.640 Å, b = 8.670 Å, c = 22.129 Å, α = 89.31 °, β = 89.70 °, γ = 60.37 °
Mg: neighbours 6 O at 1.90–2.26 Å
Nb: neighbours 6 O at 1.78–2.23 Å
Si: neighbours 4 O at 1.54–1.73 Å
S: neighbours 4 O at 1.42–1.54 Å
O: neighbours 0 to 1 S at 1.42–1.54 Å, 0 to 1 Nb at 1.78–2.23 Å, 0 to 1 Si at 1.54–1.73 Å, 0 to 1 Mg at 1.90–2.26 Å
Volume 1440.9 Å³ per formula unit, formation energy -23855 kJ/mol

---

### Mg2Nb4Si3S6O36
Space group Cc (No. 9), 204 atoms in the conventional cell
Cell: a = 14.919 Å, b = 8.649 Å, c = 22.097 Å, β = 90.28 °
Mg ×4 at 0.9968 0.0117 0.6386; neighbours 6 O at 1.90–2.13 Å
Mg ×4 at 0.8304 0.5043 0.3057; neighbours 6 O at 1.93–2.17 Å
Nb ×4 at 0.9984 0.0039 0.3587; neighbours 6 O at 1.81–2.14 Å
Nb ×4 at 0.8321 0.5116 0.0207; neighbours 6 O at 1.82–2.20 Å
Nb ×4 at 0.1674 0.5077 0.9795; neighbours 6 O at 1.81–2.17 Å
Nb ×4 at 0.1616 0.5012 0.6965; neighbours 6 O at 1.81–2.08 Å
Si ×4 at 0.8297 0.2238 0.4130; neighbours 4 O at 1.53–1.68 Å
Si ×4 at 0.7008 0.6416 0.4091; neighbours 4 O at 1.53–1.66 Å
Si ×4 at 0.0152 0.6334 0.0872; neighbours 4 O at 1.54–1.70 Å
S ×4 at 0.9988 0.7179 0.7453; neighbours 4 O at 1.43–1.53 Å
S ×4 at 0.1422 0.1443 0.7464; neighbours 4 O at 1.43–1.55 Å
S ×4 at 0.8589 0.1473 0.7482; neighbours 4 O at 1.43–1.51 Å
S ×4 at 0.9747 0.6426 0.4140; neighbours 4 O at 1.42–1.49 Å
S ×4 at 0.1679 0.2073 0.0873; neighbours 4 O at 1.42–1.50 Å
S ×4 at 0.3064 0.6453 0.0864; neighbours 4 O at 1.43–1.50 Å
O ×4 at 0.0049 0.8055 0.6908; neighbours 1 S at 1.43 Å, 1 Mg at 2.13 Å
O ×4 at 0.0932 0.1146 0.6919; neighbours 1 S at 1.43 Å, 1 Mg at 2.06 Å
O ×4 at 0.4049 0.5738 0.6994; neighbours 1 S at 1.43 Å, 1 Mg at 2.00 Å
O ×4 at 0.0045 0.1780 0.2991; neighbours 1 S at 1.49 Å, 1 Nb at 2.00 Å
O ×4 at 0.3969 0.4084 0.3070; neighbours 1 S at 1.49 Å, 1 Nb at 2.06 Å
O ×4 at 0.0863 0.8787 0.3005; neighbours 1 S at 1.47 Å, 1 Nb at 2.14 Å
O ×4 at 0.8158 0.3242 0.3565; neighbours 1 Si at 1.53 Å, 1 Mg at 1.93 Å
O ×4 at 0.9460 0.5768 0.3582; neighbours 1 S at 1.42 Å, 1 Mg at 2.17 Å
O ×4 at 0.7581 0.6462 0.3517; neighbours 1 Si at 1.53 Å, 1 Mg at 1.93 Å
O ×4 at 0.8626 0.6790 0.9750; neighbours 1 Si at 1.68 Å, 1 Nb at 1.82 Å
O ×4 at 0.7371 0.4535 0.9684; neighbours 1 Si at 1.64 Å, 1 Nb at 1.89 Å
O ×4 at 0.9095 0.3645 0.9634; neighbours 1 S at 1.47 Å, 1 Nb at 2.14 Å
O ×4 at 0.1483 0.3024 0.0347; neighbours 1 S at 1.45 Å, 1 Nb at 2.17 Å
O ×4 at 0.2742 0.5434 0.0366; neighbours 1 S at 1.49 Å, 1 Nb at 2.05 Å
O ×4 at 0.0922 0.5981 0.0370; neighbours 1 Si at 1.63 Å, 1 Nb at 1.87 Å
O ×4 at 0.1792 0.6944 0.6420; neighbours 1 S at 1.49 Å, 1 Nb at 2.08 Å
O ×4 at 0.0690 0.4386 0.6494; neighbours 1 Si at 1.70 Å, 1 Nb at 1.81 Å
O ×4 at 0.2530 0.3945 0.6414; neighbours 1 S at 1.50 Å, 1 Nb at 2.05 Å
O ×4 at 0.6015 0.4094 0.5948; neighbours 1 S at 1.42 Å, 1 Mg at 2.04 Å
O ×4 at 0.9862 0.1967 0.5925; neighbours 1 Si at 1.54 Å, 1 Mg at 1.90 Å
O ×4 at 0.8997 0.8820 0.5957; neighbours 1 S at 1.43 Å, 1 Mg at 2.06 Å
O ×4 at 0.9141 0.0995 0.4042; neighbours 1 Si at 1.67 Å, 1 Nb at 1.81 Å
O ×4 at 0.9972 0.8094 0.4079; neighbours 1 S at 1.49 Å, 1 Nb at 2.00 Å
O ×4 at 0.5973 0.5754 0.3984; neighbours 1 Si at 1.66 Å, 1 Nb at 1.82 Å
O ×4 at 0.9234 0.3829 0.2495; neighbours 1 S at 1.43 Å, 1 Mg at 2.14 Å
O ×4 at 0.8601 0.6870 0.2457; neighbours 1 S at 1.43 Å, 1 Mg at 2.11 Å
O ×4 at 0.7262 0.4344 0.2493; neighbours 1 S at 1.43 Å, 1 Mg at 2.08 Å
O ×4 at 0.7578 0.6331 0.0793; neighbours 1 S at 1.50 Å, 1 Nb at 2.01 Å
O ×4 at 0.7874 0.3063 0.0711; neighbours 1 S at 1.46 Å, 1 Nb at 2.20 Å
O ×4 at 0.9334 0.5122 0.0723; neighbours 1 Si at 1.64 Å, 1 Nb at 1.89 Å
O ×4 at 0.2453 0.3781 0.9357; neighbours 1 Si at 1.62 Å, 1 Nb at 1.89 Å
O ×4 at 0.1834 0.6817 0.9357; neighbours 1 Si at 1.66 Å, 1 Nb at 1.81 Å
O ×4 at 0.0588 0.4336 0.9333; neighbours 1 S at 1.48 Å, 1 Nb at 2.02 Å
O ×4 at 0.0847 0.6222 0.7507; neighbours 1 S at 1.53 Å, 1 Nb at 1.96 Å
O ×4 at 0.1621 0.3202 0.7477; neighbours 1 S at 1.55 Å, 1 Nb at 1.93 Å
O ×4 at 0.2639 0.5880 0.7467; neighbours 1 S at 1.51 Å, 1 Nb at 2.03 Å
Volume 712.8 Å³ per formula unit, formation energy -11082 kJ/mol

---

### Mg2Nb2SbO8
Space group P-1 (No. 2), 26 atoms in the conventional cell
Cell: a = 5.296 Å, b = 5.860 Å, c = 10.542 Å, α = 75.42 °, β = 87.17 °, γ = 88.69 °
Mg ×2 at 0.2202 0.5707 0.5548; neighbours 5 O at 1.97–2.50 Å
Mg ×2 at 0.2644 0.1243 0.4590; neighbours 6 O at 1.94–2.52 Å
Nb ×2 at 0.2749 0.7216 0.2538; neighbours 6 O at 1.93–2.24 Å
Nb ×2 at 0.2086 0.9475 0.7495; neighbours 6 O at 1.81–2.29 Å
Sb ×2 at 0.2812 0.3030 0.0202; neighbours 4 O at 2.05–2.39 Å
O ×2 at 0.0002 0.8721 0.1494; neighbours 2 Nb at 1.93–1.97 Å
O ×2 at 0.5136 0.9535 0.8504; neighbours 2 Nb at 1.98–2.24 Å, 1 Sb at 2.08 Å
O ×2 at 0.4006 0.5629 0.1009; neighbours 2 Sb at 2.05–2.10 Å, 1 Nb at 2.13 Å
O ×2 at 0.0771 0.6672 0.8371; neighbours 1 Nb at 1.81 Å, 1 Sb at 2.39 Å
O ×2 at 0.5809 0.7174 0.3579; neighbours 2 Nb at 2.00–2.29 Å, 2 Mg at 2.01–2.52 Å
O ×2 at 0.9377 0.0865 0.6169; neighbours 3 Mg at 1.99–2.50 Å, 2 Nb at 2.06–2.23 Å
O ×2 at 0.6280 0.1623 0.3950; neighbours 1 Nb at 1.96 Å, 3 Mg at 1.97–2.06 Å
O ×2 at 0.8533 0.5534 0.6031; neighbours 3 Mg at 1.94–2.03 Å, 1 Nb at 2.01 Å
Volume 158.1 Å³ per formula unit, formation energy -3212 kJ/mol

---

### Mg2Nb2SbO8
Space group C2 (No. 5), 52 atoms in the conventional cell
Cell: a = 20.126 Å, b = 5.836 Å, c = 5.305 Å, β = 93.92 °
Mg ×4 at 0.7305 0.1407 0.4877; neighbours 6 O at 1.97–2.43 Å
Mg ×4 at 0.7731 0.3446 0.0155; neighbours 6 O at 1.95–2.51 Å
Nb ×4 at 0.8784 0.1657 0.5280; neighbours 6 O at 1.84–2.31 Å
Nb ×4 at 0.6260 0.3368 0.9784; neighbours 6 O at 1.94–2.24 Å
Sb ×2 at 0.5000 0.1849 0.5000; neighbours 4 O at 2.19 Å
Sb ×2 at 0.0000 0.3407 0.0000; neighbours 4 O at 2.05–2.23 Å
O ×4 at 0.9239 0.0825 0.2519; neighbours 2 Nb at 1.84–2.10 Å
O ×4 at 0.5740 0.4286 0.2565; neighbours 2 Nb at 1.94–2.00 Å
O ×4 at 0.9380 0.4123 0.6444; neighbours 1 Nb at 1.95 Å, 2 Sb at 2.19–2.23 Å
O ×4 at 0.5568 0.0930 0.8524; neighbours 2 Sb at 2.05–2.19 Å, 1 Nb at 2.07 Å
O ×4 at 0.8124 0.1015 0.8091; neighbours 3 Mg at 1.99–2.51 Å, 2 Nb at 2.10–2.24 Å
O ×4 at 0.8019 0.6352 0.8804; neighbours 3 Mg at 1.95–2.05 Å, 1 Nb at 1.97 Å
O ×4 at 0.6935 0.8550 0.6187; neighbours 1 Nb at 1.94 Å, 3 Mg at 1.97–2.08 Å
O ×4 at 0.8133 0.8901 0.3194; neighbours 3 Mg at 2.02–2.43 Å, 2 Nb at 2.09–2.31 Å
Volume 155.4 Å³ per formula unit, formation energy -3197 kJ/mol

---

### MgSc2Nb2O8
Space group P1 (No. 1), 13 atoms in the conventional cell
Cell: a = 5.171 Å, b = 5.282 Å, c = 6.026 Å, α = 83.37 °, β = 84.65 °, γ = 75.13 °
Mg ×1 at 0.8927 0.3325 0.3498; neighbours 4 O at 1.92–1.99 Å
Sc ×1 at 0.7753 0.5008 0.8281; neighbours 6 O at 2.05–2.46 Å
Sc ×1 at 0.2952 0.5699 0.4291; neighbours 5 O at 1.96–2.19 Å
Nb ×1 at 0.2870 0.0064 0.8509; neighbours 6 O at 1.92–2.27 Å, 1 Nb at 2.69 Å
Nb ×1 at 0.6985 0.9807 0.1017; neighbours 6 O at 1.96–2.21 Å, 1 Nb at 2.69 Å
O ×1 at 0.5302 0.2490 0.8378; neighbours 2 Nb at 2.00–2.10 Å, 1 Sc at 2.05 Å
O ×1 at 0.9470 0.8025 0.8704; neighbours 2 Nb at 1.96–2.27 Å, 1 Sc at 2.06 Å
O ×1 at 0.0038 0.2108 0.0598; neighbours 1 Mg at 1.92 Å, 2 Nb at 2.01–2.21 Å, 1 Sc at 2.14 Å
O ×1 at 0.9324 0.6997 0.3238; neighbours 1 Sc at 1.96 Å, 1 Mg at 1.99 Å, 1 Nb at 2.09 Å
O ×1 at 0.0751 0.3026 0.6195; neighbours 1 Mg at 1.93 Å, 2 Sc at 2.05–2.19 Å, 1 Nb at 2.12 Å
O ×1 at 0.4591 0.7292 0.1152; neighbours 2 Nb at 2.03–2.13 Å, 2 Sc at 2.17–2.46 Å
O ×1 at 0.4585 0.7558 0.6420; neighbours 1 Nb at 1.92 Å, 2 Sc at 2.06–2.15 Å
O ×1 at 0.5577 0.2351 0.3260; neighbours 1 Mg at 1.95 Å, 1 Nb at 1.97 Å, 1 Sc at 2.05 Å
Volume 157.7 Å³ per formula unit, formation energy -3850 kJ/mol

---

## Crystal structure (±0.03 eV/atom)

MgSc2Nb2O8
Space group P1 (No. 1), 13 atoms in the conventional cell
Cell: a = 5.086 Å, b = 5.088 Å, c = 5.806 Å, α = 89.10 °, β = 89.67 °, γ = 86.92 °
Mg ×1 at 0.2132 0.9865 0.6027; neighbours 6 O at 1.95–2.33 Å
Sc ×1 at 0.2460 0.4829 0.6796; neighbours 6 O at 2.03–2.40 Å
Sc ×1 at 0.7687 0.5100 0.3472; neighbours 6 O at 2.07–2.38 Å
Nb ×1 at 0.7269 0.9947 0.8808; neighbours 6 O at 1.94–2.20 Å, 1 Nb at 2.65 Å
Nb ×1 at 0.2920 0.0057 0.1339; neighbours 6 O at 1.93–2.25 Å, 1 Nb at 2.65 Å
O ×1 at 0.4070 0.7747 0.8563; neighbours 1 Sc at 2.03 Å, 2 Nb at 2.03–2.07 Å, 1 Mg at 2.04 Å
O ×1 at 0.0844 0.2010 0.8773; neighbours 1 Sc at 2.03 Å, 1 Mg at 2.03 Å, 2 Nb at 2.04–2.15 Å
O ×1 at 0.9192 0.7868 0.1141; neighbours 2 Nb at 1.94–2.25 Å, 1 Sc at 2.11 Å
O ×1 at 0.1070 0.2680 0.3865; neighbours 1 Mg at 1.95 Å, 2 Sc at 2.07–2.18 Å, 1 Nb at 2.17 Å
O ×1 at 0.9230 0.7359 0.6252; neighbours 1 Mg at 2.00 Å, 2 Sc at 2.05–2.17 Å, 1 Nb at 2.20 Å
O ×1 at 0.5833 0.2572 0.1240; neighbours 2 Nb at 2.01–2.06 Å, 1 Sc at 2.10 Å
O ×1 at 0.5775 0.2408 0.6345; neighbours 1 Nb at 2.01 Å, 2 Sc at 2.05–2.38 Å, 1 Mg at 2.33 Å
O ×1 at 0.4017 0.7557 0.3735; neighbours 1 Nb at 1.93 Å, 1 Mg at 2.00 Å, 2 Sc at 2.20–2.40 Å
Volume 150.0 Å³ per formula unit, formation energy −3.124 eV/atom